## Crystal structures of CCl3 (computed, from a machine-learned potential, ±0.6 kcal/mol)

a) Fmmm, 109.6 Å³ per formula unit, relative energy 16.2 kcal/mol; a = 8.011 Å, b = 9.469 Å, c = 11.563 Å
   C (0.500, 0.000, 0.942): 1 C at 1.34 Å, 2 Cl at 1.70 Å
   Cl (0.000, 0.347, 0.864): 1 C at 1.70 Å
   Cl (0.376, 0.000, 0.500): 1 Cl at 1.99 Å

b) Pnma, 86.9 Å³ per formula unit, relative energy 0.0 kcal/mol; a = 11.129 Å, b = 9.957 Å, c = 6.272 Å
   C (0.891, 0.750, 0.785): 1 C at 1.57 Å, 3 Cl at 1.76 Å
   C (0.858, 0.750, 0.028): 1 C at 1.57 Å, 3 Cl at 1.76 Å
   Cl (0.773, 0.605, 0.089): 1 C at 1.76 Å
   Cl (0.976, 0.605, 0.726): 1 C at 1.76 Å
   Cl (0.991, 0.750, 0.182): 1 C at 1.77 Å
   Cl (0.759, 0.750, 0.631): 1 C at 1.76 Å